Crystal structures (calculated, from a machine-learned potential, ±0.05 eV per atom)

Zn4SnN4
Space group P-1 (No. 2), 18 atoms in the conventional cell
Cell: a = 5.802 Å, b = 5.896 Å, c = 8.591 Å, α = 88.98 °, β = 73.70 °, γ = 87.95 °
Zn ×2 at 0.7671 0.6525 0.8490; neighbours 3 N at 1.95–1.98 Å
Zn ×2 at 0.1993 0.8663 0.9513; neighbours 3 N at 1.93–2.01 Å
Zn ×2 at 0.1663 0.6556 0.4526; neighbours 3 N at 1.92–2.04 Å
Zn ×2 at 0.4921 0.1394 0.3768; neighbours 3 N at 1.94–1.99 Å
Sn ×2 at 0.7159 0.6181 0.2348; neighbours 4 N at 2.04–2.07 Å
N ×2 at 0.4666 0.8065 0.4043; neighbours 3 Zn at 1.92–1.99 Å, 1 Sn at 2.05 Å
N ×2 at 0.8484 0.8002 0.0274; neighbours 3 Zn at 1.95–2.01 Å, 1 Sn at 2.04 Å
N ×2 at 0.5552 0.3303 0.1845; neighbours 3 Zn at 1.93–1.97 Å, 1 Sn at 2.07 Å
N ×2 at 0.0165 0.5044 0.6711; neighbours 3 Zn at 1.97–2.04 Å, 1 Sn at 2.05 Å
Volume 141.0 Å³ per formula unit, formation energy 0.32 eV per formula unit

---

ZnSn2N2
Space group P-4m2 (No. 115), 5 atoms in the conventional cell
Cell: a = 3.300 Å, c = 7.796 Å
Zn ×1 at 0.0000 0.0000 0.0000; neighbours 4 N at 2.03 Å
Sn ×2 at 0.5000 0.5000 0.6872; neighbours 2 N at 2.07 Å
N ×2 at 0.5000 0.0000 0.1517; neighbours 2 Zn at 2.03 Å, 2 Sn at 2.07 Å
Volume 84.9 Å³ per formula unit, formation energy 1.05 eV per formula unit